A2X2O7 (Fd-3m), volume per formula unit in Å³ (computed, ±2%)

| A \ X | Ti | Zr | Hf |
| --- | --- | --- | --- |
| La | 140.0 |  | 154.9 |
| Nd | 134.2 |  | 149.0 |
| Gd | 130.0 | 145.6 | 144.8 |
| Dy |  | 143.1 | 142.2 |
| Ho | 126.6 | 142.1 | 141.2 |
| Er | 125.8 | 141.2 | 140.4 |
| Lu | 123.7 | 138.9 |  |

---

A3X (Pnma), formation energy in eV/atom (±0.05 eV/atom)

| A \ X | Os | Ir | Pt |
| --- | --- | --- | --- |
| La | -0.014 | -0.375 |  |
| Pr | -0.103 | -0.441 |  |
| Nd | -0.117 | -0.456 |  |
| Tb | -0.182 | -0.523 | -0.666 |
| Dy | -0.215 | -0.552 | -0.686 |
| Ho |  | -0.569 | -0.700 |
| Er |  | -0.578 | -0.706 |
| Tm |  | -0.583 | -0.709 |
| Lu |  | -0.585 | -0.710 |